## Relaxed crystal structures (calculated, machine-learned potential, ±0.05 eV per atom)

InHO2
Space group Pmn2_1 (No. 31), 8 atoms in the conventional cell
Cell: a = 3.269 Å, b = 4.582 Å, c = 5.258 Å
In ×2; neighbours 6 O at 2.11–2.24 Å
H ×2; neighbours 1 O at 1.01 Å
O ×2; neighbours 3 In at 2.11 Å
O ×2; neighbours 1 H at 1.01 Å, 3 In at 2.23 Å
Volume 39.4 Å³ per formula unit, formation energy -6.57 eV per formula unit

---

Na2Ni2FeP3O12
Space group C2/c (No. 15), 80 atoms in the conventional cell
Cell: a = 11.466 Å, b = 12.386 Å, c = 6.409 Å, β = 113.72 °
Na ×4; neighbours 8 O at 2.25–2.76 Å
Na ×4; neighbours 8 O at 2.35–2.89 Å
Fe ×4; neighbours 6 O at 2.03–2.07 Å
Ni ×8; neighbours 6 O at 1.94–2.10 Å
P ×4; neighbours 4 O at 1.51–1.57 Å
P ×8; neighbours 4 O at 1.52–1.57 Å
O ×8; neighbours 1 P at 1.57 Å, 1 Ni at 2.07 Å, 1 Fe at 2.07 Å, 1 Na at 2.82 Å
O ×8; neighbours 1 P at 1.52 Å, 1 Ni at 2.07 Å, 2 Na at 2.35–2.47 Å
O ×8; neighbours 1 P at 1.53 Å, 2 Ni at 2.04–2.10 Å
O ×8; neighbours 1 P at 1.57 Å, 1 Fe at 2.04 Å, 1 Ni at 2.06 Å, 1 Na at 2.89 Å
O ×8; neighbours 1 P at 1.51 Å, 1 Ni at 1.94 Å, 2 Na at 2.25–2.76 Å
O ×8; neighbours 1 P at 1.55 Å, 1 Fe at 2.03 Å, 2 Na at 2.45–2.51 Å
Volume 208.3 Å³ per formula unit, formation energy -45.04 eV per formula unit

---

Yb2Sn
Space group P6_3/mmc (No. 194), 6 atoms in the conventional cell
Cell: a = 5.352 Å, c = 6.947 Å
Yb ×2; neighbours 8 Yb at 3.47–3.54 Å, 6 Sn at 3.54 Å
Yb ×2; neighbours 5 Sn at 3.09–3.47 Å, 12 Yb at 3.54–4.65 Å
Sn ×2; neighbours 11 Yb at 3.09–3.54 Å
Volume 86.2 Å³ per formula unit, formation energy -2.10 eV per formula unit

---

Na10In4Zr4Si7S5O48
Space group P1 (No. 1), 234 atoms in the conventional cell
Cell: a = 8.960 Å, b = 15.540 Å, c = 22.395 Å, α = 89.75 °, β = 89.72 °, γ = 89.94 °
Na: neighbours 4 to 8 O at 2.25–3.01 Å
Zr: neighbours 6 to 7 O at 1.92–2.51 Å
In: neighbours 6 O at 1.99–2.62 Å
Si: neighbours 4 O at 1.58–1.66 Å
S: neighbours 4 O at 1.44–1.50 Å
O: neighbours 0 to 1 S at 1.44–1.50 Å, 0 to 1 In at 1.99–2.62 Å, 0 to 3 Na at 2.25–3.01 Å, 0 to 1 Si at 1.58–1.66 Å, 0 to 1 Zr at 1.92–2.51 Å
Volume 1039.3 Å³ per formula unit, formation energy -196.06 eV per formula unit